Relaxed crystal structures (calculated, from a machine-learned potential, ±0.05 eV/atom)

### ZnCoNi2O7
Space group P2_1/c (No. 14), 88 atoms in the conventional cell
Cell: a = 6.612 Å, b = 12.574 Å, c = 10.670 Å, β = 109.39 °
Zn ×4 at 0.6400 0.4956 0.7736; neighbours 6 O at 2.06–2.28 Å
Zn ×4 at 0.7305 0.8781 0.8998; neighbours 5 O at 1.98–2.09 Å
Co ×4 at 0.0244 0.6909 0.0428; neighbours 6 O at 1.75–2.00 Å
Co ×4 at 0.3883 0.7809 0.2408; neighbours 6 O at 1.70–2.05 Å
Ni ×4 at 0.2840 0.8620 0.9760; neighbours 5 O at 1.84–2.19 Å
Ni ×4 at 0.8624 0.0249 0.6552; neighbours 6 O at 1.84–2.11 Å
Ni ×4 at 0.8745 0.7167 0.7397; neighbours 6 O at 1.77–2.17 Å
Ni ×4 at 0.4727 0.1117 0.4615; neighbours 6 O at 1.84–1.94 Å
O ×4 at 0.1782 0.0138 0.9497; neighbours 1 O at 1.37 Å, 1 Ni at 2.02 Å, 1 Zn at 2.04 Å
O ×4 at 0.4081 0.8583 0.8439; neighbours 1 Ni at 1.85 Å, 2 Zn at 2.03–2.09 Å, 1 Co at 2.05 Å
O ×4 at 0.4189 0.9022 0.1492; neighbours 1 Ni at 1.84 Å, 1 Co at 1.86 Å, 1 Zn at 2.06 Å
O ×4 at 0.2539 0.2803 0.9369; neighbours 2 Ni at 1.94–1.96 Å, 1 Co at 1.96 Å
O ×4 at 0.6588 0.3602 0.1297; neighbours 1 Co at 1.81 Å, 2 Ni at 1.84–1.93 Å
O ×4 at 0.6602 0.2911 0.9212; neighbours 2 Co at 1.88–2.00 Å, 2 Ni at 1.89–2.19 Å
O ×4 at 0.9396 0.4222 0.8562; neighbours 1 Co at 1.75 Å, 1 Ni at 1.87 Å, 1 Zn at 2.10 Å
O ×4 at 0.3242 0.4378 0.7911; neighbours 2 Ni at 1.86 Å, 2 Zn at 2.09–2.28 Å
O ×4 at 0.3303 0.4967 0.0208; neighbours 3 Ni at 1.88–1.92 Å, 1 Zn at 2.14 Å
O ×4 at 0.8644 0.9470 0.1762; neighbours 1 O at 1.37 Å, 2 Ni at 2.11–2.16 Å, 1 Zn at 2.20 Å
O ×4 at 0.0966 0.7861 0.1747; neighbours 2 Co at 1.79–1.82 Å, 1 Ni at 1.82 Å
O ×4 at 0.0080 0.6915 0.4204; neighbours 2 Ni at 1.85–2.17 Å, 1 Co at 1.95 Å, 1 Zn at 1.98 Å
O ×4 at 0.6594 0.7675 0.3028; neighbours 1 Co at 1.70 Å, 1 Ni at 1.77 Å, 1 Zn at 2.08 Å
O ×4 at 0.9508 0.8839 0.3850; neighbours 2 Ni at 1.84–1.93 Å, 1 Co at 1.85 Å
Volume 104.6 Å³ per formula unit, formation energy -0.855 eV/atom

### Co3Ni9P4
Space group P1 (No. 1), 16 atoms in the conventional cell
Cell: a = 4.339 Å, b = 6.661 Å, c = 6.675 Å, α = 83.86 °, β = 71.04 °, γ = 71.06 °
Co ×1 at 0.1373 0.0325 0.1848; neighbours 2 P at 2.21–2.27 Å, 8 Ni at 2.38–2.90 Å, 4 Co at 2.69–2.76 Å
Co ×1 at 0.8302 0.8193 0.0328; neighbours 2 P at 2.23–2.29 Å, 3 Co at 2.32–2.76 Å, 9 Ni at 2.49–2.92 Å
Co ×1 at 0.6811 0.1819 0.9699; neighbours 2 P at 2.22–2.30 Å, 3 Co at 2.32–2.76 Å, 9 Ni at 2.49–2.89 Å
Ni ×1 at 0.9759 0.9487 0.6097; neighbours 3 P at 2.21–2.31 Å, 7 Ni at 2.49–2.66 Å, 3 Co at 2.71–2.79 Å
Ni ×1 at 0.5360 0.0513 0.3897; neighbours 3 P at 2.21–2.31 Å, 6 Ni at 2.49–2.73 Å, 4 Co at 2.49–2.77 Å
Ni ×1 at 0.4134 0.6118 0.0503; neighbours 3 P at 2.20–2.33 Å, 4 Co at 2.49–2.79 Å, 6 Ni at 2.50–2.69 Å
Ni ×1 at 0.0759 0.3893 0.9490; neighbours 3 P at 2.21–2.32 Å, 4 Co at 2.49–2.76 Å, 6 Ni at 2.50–2.80 Å
Ni ×1 at 0.0101 0.3324 0.6033; neighbours 4 P at 2.27–2.32 Å, 9 Ni at 2.48–2.94 Å, 1 Co at 2.68 Å
Ni ×1 at 0.9464 0.6675 0.3967; neighbours 4 P at 2.27–2.32 Å, 8 Ni at 2.48–2.94 Å, 2 Co at 2.67–2.90 Å
Ni ×1 at 0.3864 0.6019 0.6673; neighbours 4 P at 2.27–2.32 Å, 9 Ni at 2.48–2.94 Å, 1 Co at 2.92 Å
Ni ×1 at 0.6548 0.3976 0.3321; neighbours 4 P at 2.27–2.33 Å, 8 Ni at 2.48–2.94 Å, 2 Co at 2.67–2.89 Å
Ni ×1 at 0.3551 0.9661 0.8132; neighbours 2 P at 2.21–2.27 Å, 5 Co at 2.38–2.79 Å, 7 Ni at 2.49–2.90 Å
P ×1 at 0.5297 0.2383 0.6645; neighbours 8 Ni at 2.21–2.33 Å, 1 Co at 2.30 Å
P ×1 at 0.4330 0.7611 0.3363; neighbours 7 Ni at 2.21–2.32 Å, 2 Co at 2.21–2.29 Å
P ×1 at 0.8062 0.6639 0.7608; neighbours 8 Ni at 2.20–2.32 Å, 1 Co at 2.23 Å
P ×1 at 0.2284 0.3364 0.2397; neighbours 7 Ni at 2.21–2.33 Å, 2 Co at 2.22–2.27 Å
Volume 172.6 Å³ per formula unit, formation energy -0.427 eV/atom

### Co7NiP4
Space group Pm (No. 6), 12 atoms in the conventional cell
Cell: a = 5.590 Å, b = 3.475 Å, c = 6.566 Å, β = 90.27 °
Co ×1 at 0.6456 0.0000 0.9344; neighbours 4 P at 2.13–2.20 Å, 7 Co at 2.52–2.67 Å, 1 Ni at 2.72 Å
Co ×1 at 0.1408 0.0000 0.5652; neighbours 4 P at 2.15–2.20 Å, 7 Co at 2.52–2.69 Å, 1 Ni at 2.65 Å
Co ×1 at 0.3597 0.5000 0.0671; neighbours 4 P at 2.15–2.21 Å, 6 Co at 2.52–2.69 Å, 2 Ni at 2.65 Å
Co ×1 at 0.8528 0.5000 0.4344; neighbours 4 P at 2.14–2.21 Å, 6 Co at 2.52–2.70 Å, 2 Ni at 2.59 Å
Co ×1 at 0.0355 0.0000 0.1655; neighbours 5 P at 2.27–2.50 Å, 8 Co at 2.59–2.81 Å, 2 Ni at 2.97–3.05 Å
Co ×1 at 0.4629 0.5000 0.6673; neighbours 5 P at 2.27–2.50 Å, 8 Co at 2.59–3.04 Å, 2 Ni at 2.81 Å
Co ×1 at 0.9720 0.5000 0.8328; neighbours 5 P at 2.26–2.53 Å, 10 Co at 2.61–3.04 Å
Ni ×1 at 0.5289 0.0000 0.3358; neighbours 5 P at 2.27–2.57 Å, 10 Co at 2.59–3.05 Å
P ×1 at 0.2567 0.0000 0.8772; neighbours 9 Co at 2.15–2.50 Å
P ×1 at 0.7540 0.0000 0.6235; neighbours 8 Co at 2.13–2.53 Å, 1 Ni at 2.27 Å
P ×1 at 0.7505 0.5000 0.1196; neighbours 7 Co at 2.14–2.38 Å, 2 Ni at 2.57 Å
P ×1 at 0.2407 0.5000 0.3773; neighbours 7 Co at 2.15–2.50 Å, 2 Ni at 2.39 Å
Volume 127.5 Å³ per formula unit, formation energy -0.537 eV/atom